## La2Ir7 polymorphs (calculated, ±1.4 kcal/mol)

1) R-3m, 162.2 Å³ per formula unit, energy above the lowest 1.5 kcal/mol; a = 5.352 Å, c = 39.240 Å
   La: 12 to 18 Ir at 3.09–3.51 Å, 2 to 4 La at 3.42–4.01 Å
   Ir: 6 to 9 Ir at 2.61–3.09 Å, 3 to 6 La at 3.09–3.51 Å

2) C2/c, 162.4 Å³ per formula unit, energy above the lowest 0.0 kcal/mol; a = 5.367 Å, b = 9.329 Å, c = 25.954 Å, β = 90.6 °
   La: 12 to 18 Ir at 2.96–3.58 Å, 2 to 4 La at 3.41–3.96 Å
   Ir: 6 to 9 Ir at 2.58–3.41 Å, 3 to 6 La at 2.96–3.58 Å

* * *

## LaIr2Si2 polymorphs (±7 meV/atom)

1) I4/mmm, 86.5 Å³ per formula unit, energy above the lowest 0 meV/atom; a = 4.100 Å, c = 10.294 Å
   La (0.500, 0.500, 0.500): 10 Si at 3.18–3.84 Å, 8 Ir at 3.29 Å, 4 La at 4.10 Å
   Si (0.000, 0.000, 0.627): 4 Ir at 2.41 Å, 1 Si at 2.62 Å, 5 La at 3.18–3.84 Å
   Ir (0.000, 0.500, 0.750): 4 Si at 2.41 Å, 4 Ir at 2.90 Å, 4 La at 3.29 Å

2) P4/nmm, 86.6 Å³ per formula unit, energy above the lowest 33 meV/atom; a = 4.187 Å, c = 9.884 Å; origin choice 2
   La (0.250, 0.250, 0.256): 9 Ir at 3.18–3.65 Å, 9 Si at 3.19–3.80 Å, 4 La at 4.19 Å
   Si (0.750, 0.750, 0.129): 5 Ir at 2.43–2.45 Å, 5 La at 3.22–3.80 Å
   Si (0.750, 0.250, 0.500): 4 Ir at 2.43 Å, 4 La at 3.19 Å
   Ir (0.750, 0.750, 0.375): 5 Si at 2.43 Å, 5 La at 3.18–3.65 Å
   Ir (0.750, 0.250, 0.000): 4 Si at 2.45 Å, 4 Ir at 2.96 Å, 4 La at 3.29 Å

* * *

## La3IrO7 polymorphs (±7 kJ/mol)

A) C2/c, 157.9 Å³ per formula unit, energy above the lowest 0.0 kJ/mol
   La: 8 to 9 O at 2.31–3.37 Å
   Ir: 6 O at 1.94–2.01 Å
   O: 0 to 2 Ir at 1.94–2.01 Å, 2 to 4 La at 2.31–3.37 Å
B) P2_1/c, 152.4 Å³ per formula unit, energy above the lowest 0.8 kJ/mol
   La: 9 to 11 O at 2.29–3.36 Å
   Ir: 6 O at 1.89–2.05 Å
   O: 0 to 1 Ir at 1.89–2.05 Å, 3 to 5 La at 2.29–3.36 Å

* * *

## Ba3LaIr2O9 polymorphs (±7 meV/atom)

1) C2/c, 228.1 Å³ per formula unit, relative energy 0 meV/atom; a = 5.949 Å, b = 10.257 Å, c = 14.959 Å, β = 91.6 °
   Ba: 12 O at 2.73–3.47 Å
   La: 6 O at 2.31–2.33 Å
   Ir: 6 O at 1.94–2.05 Å, 1 Ir at 2.49 Å
   O: 1 to 2 Ir at 1.94–2.05 Å, 0 to 1 La at 2.31–2.33 Å, 4 Ba at 2.73–3.47 Å

2) P6_3/mmc, 228.4 Å³ per formula unit, relative energy 0 meV/atom; a = 5.920 Å, c = 15.049 Å
   Ba: 12 O at 2.83–3.39 Å
   La: 6 O at 2.31 Å
   Ir: 6 O at 1.94–2.05 Å, 1 Ir at 2.48 Å
   O: 1 to 2 Ir at 1.94–2.05 Å, 4 Ba at 2.83–3.39 Å, 0 to 1 La at 2.31 Å

* * *

## Relaxed crystal structures (±5 kJ/mol per atom)

LiIrSn2
Space group Imm2 (No. 44), 8 atoms in the conventional cell
Cell: a = 4.186 Å, b = 6.695 Å, c = 5.435 Å
Li ×2 at 0.0000 0.0000 0.3019; neighbours 2 Ir at 2.73 Å, 8 Sn at 2.81–3.16 Å
Sn ×4 at 0.5000 0.2808 0.2864; neighbours 3 Ir at 2.63–2.70 Å, 4 Li at 2.81–3.16 Å, 5 Sn at 2.94–3.45 Å
Ir ×2 at 0.5000 0.0000 0.6251; neighbours 6 Sn at 2.63–2.70 Å, 2 Li at 2.73 Å
Volume 76.2 Å³ per formula unit, formation energy -104 kJ/mol

LiSr2Ir
Space group Fm-3m (No. 225), 16 atoms in the conventional cell
Cell: a = 7.427 Å
Sr ×8 at 0.7500 0.7500 0.7500; neighbours 4 Ir at 3.22 Å, 4 Li at 3.22 Å, 6 Sr at 3.71 Å
Li ×4 at 0.0000 0.5000 0.5000; neighbours 8 Sr at 3.22 Å
Ir ×4 at 0.0000 0.0000 0.5000; neighbours 8 Sr at 3.22 Å
Volume 102.4 Å³ per formula unit, formation energy 19 kJ/mol
Same arrangement of atoms: Pr2AgTl, Ho2OsGa, Lu2CdHg, Ac2InGa

* * *

## Relaxed crystal structure

### LiIr
Space group P-6m2 (No. 187), 2 atoms in the conventional cell
Cell: a = 2.641 Å, c = 4.356 Å
Li ×1 at 0.3333 0.6667 0.0000
Ir ×1 at 0.0000 0.0000 0.5000
Volume 26.3 Å³ per formula unit, formation energy -25 kJ/mol
Same arrangement of atoms: CrIr, RuNi, CoZn, TcNi

* * *

## Isostructural LiX2IrO6, X = Pr, Nd, Sm and Eu, P2_1/c (No. 14) (±0.7 kcal/mol per atom)

LiPr2IrO6: a 5.406 Å; b 5.734 Å; c 9.334 Å; β 125.0 °; X–O distance 2.35 Å; energy of formation −593 kcal/mol. LiNd2IrO6: a 5.376 Å; b 5.750 Å; c 9.278 Å; β 124.9 °; X–O distance 2.34 Å; energy of formation −594 kcal/mol. LiSm2IrO6: a 5.324 Å; b 5.763 Å; c 9.175 Å; β 124.9 °; X–O distance 2.30 Å; energy of formation −594 kcal/mol. LiEu2IrO6: a 5.324 Å; b 5.727 Å; c 9.176 Å; β 124.7 °; X–O distance 2.29 Å; energy of formation −549 kcal/mol.

* * *

## MgIr polymorphs (±7 meV/atom)

a) Cmce, 32.6 Å³ per formula unit, energy above the lowest 0 meV/atom
   Mg: 7 to 12 Ir at 2.57–3.48 Å, 4 to 7 Mg at 2.71–3.50 Å
   Ir: 1 to 5 Ir at 2.44–2.65 Å, 7 to 10 Mg at 2.57–3.48 Å

b) Pm-3m, 29.3 Å³ per formula unit, energy above the lowest 63 meV/atom
   Mg: 8 Ir at 2.67 Å, 6 Mg at 3.08 Å
   Ir: 8 Mg at 2.67 Å, 6 Ir at 3.08 Å

* * *

## Isostructural MgIr2Q, Q = Al, Ga and In, Fm-3m (No. 225) (±0.05 eV/atom)

MgIr2Al: a 6.039 Å; Q–Ir distance 2.61 Å; formation energy from the elements -0.654 eV/atom. MgIr2Ga: a 6.063 Å; Q–Ir distance 2.63 Å; formation energy from the elements -0.460 eV/atom. MgIr2In: a 6.271 Å; Q–Ir distance 2.72 Å; formation energy from the elements -0.283 eV/atom.

* * *

## Relaxed crystal structure

### MoIr
Space group P-6m2 (No. 187), 2 atoms in the conventional cell
Cell: a = 2.755 Å, c = 4.440 Å
Mo ×1 at 0.6667 0.3333 0.5000; neighbours 6 Ir at 2.73 Å, 6 Mo at 2.75 Å
Ir ×1 at 0.0000 0.0000 0.0000; neighbours 6 Mo at 2.73 Å, 6 Ir at 2.75 Å
Volume 29.2 Å³ per formula unit, formation energy -0.190 eV/atom
Same arrangement of atoms: SrEu, OsZn, MnZn, IrZn